# T2RuO5 (Pnma), T = Pr, Nd, Sm and Tb (calculated, machine-learned potential, ±0.7 kcal/mol per atom)

- Pr2RuO5: a 10.486 Å, b 3.981 Å, c 11.280 Å, volume per formula unit 117.7 Å³, formation energy from the elements -489 kcal/mol
- Nd2RuO5: a 10.434 Å, b 3.963 Å, c 11.238 Å, volume per formula unit 116.2 Å³, formation energy from the elements -490 kcal/mol
- Sm2RuO5: a 10.331 Å, b 3.925 Å, c 11.158 Å, volume per formula unit 113.1 Å³, formation energy from the elements -490 kcal/mol
- Tb2RuO5: a 10.192 Å, b 3.872 Å, c 11.074 Å, volume per formula unit 109.2 Å³, formation energy from the elements -496 kcal/mol

---

# Nd3G4Sn13 (Pm-3n), G = Co, Rh and Ir (±1.2 kcal/mol per atom)

| compound | a (Å) | G–Sn distance (Å) | formation energy (kcal/mol) |
| --- | --- | --- | --- |
| Nd3Co4Sn13 | 9.498 | 2.59 | -212 |
| Nd3Rh4Sn13 | 9.630 | 2.64 | -312 |
| Nd3Ir4Sn13 | 9.646 | 2.65 | -282 |

---

# Nd6Fe13T (I4/mcm), T = As, Sb and Bi

| compound | a (Å) | c (Å) | T–Nd distance (Å) | formation energy from the elements (kcal/mol) |
| --- | --- | --- | --- | --- |
| Nd6Fe13As | 8.004 | 22.446 | 3.13 | -72 |
| Nd6Fe13Sb | 8.039 | 23.004 | 3.29 | -68 |
| Nd6Fe13Bi | 8.047 | 23.194 | 3.35 | -58 |

---

# Nd6Fe13Q (I4/mcm), Q = Si, Ge, Sn and Pb (±5 kJ/mol per atom)

compound,a (Å),c (Å),volume per formula unit (Å³),Q–Nd distance (Å),formation energy from the elements (kJ/mol)
Nd6Fe13Si,8.002,22.560,361.1,3.13,-147
Nd6Fe13Ge,8.005,22.614,362.3,3.15,-192
Nd6Fe13Sn,8.038,23.147,373.9,3.31,-207
Nd6Fe13Pb,8.039,23.207,375.0,3.33,-186

---

# NdT2Si2 (I4/mmm), T = Co, Rh and Ir

compound  a (Å)  c (Å)   T–Si distance (Å)  energy of formation (kJ/mol)
NdCo2Si2  3.927  9.912   2.29               -375
NdRh2Si2  4.063  10.057  2.39               -540
NdIr2Si2  4.072  10.072  2.40               -518

---

# NdJSn (P6_3mc), J = Cu, Ag and Au (±0.05 eV/atom)

- NdCuSn: a 4.544 Å, c 7.533 Å, volume per formula unit 67.3 Å³, J–Sn distance 2.68 Å, formation energy -0.732 eV/atom
- NdAgSn: a 4.722 Å, c 7.552 Å, volume per formula unit 72.9 Å³, J–Sn distance 2.79 Å, formation energy -0.731 eV/atom
- NdAuSn: a 4.675 Å, c 7.539 Å, volume per formula unit 71.3 Å³, J–Sn distance 2.78 Å, formation energy -0.947 eV/atom